# Lowest-energy products of mixtures of solids, 0 K (calculated, machine-learned potential)

LiI + Tb: no products of lower energy found
Y2Se3 + Pd: no products of lower energy found
Nd2S3 + Er → ErS + 2 NdS   -44 ± 5 kcal/mol
NdCl3 + RuCl3: no products of lower energy found
Rb2Se + Sn: no products of lower energy found
RuCl3 + Tb → Ru + TbCl3   -181 ± 2 kcal/mol


RhBr3 + WBr6: no products of lower energy found
Sm2O3 + H2O ⟶ 2 SmHO2   -11 ± 6 kcal/mol
BF3 + Au: no products of lower energy found